Lowest-energy products of mixtures of solids, 0 K (computed)

TmI3 + AgI: no products of lower energy found
3 MoCl4 + 4 Y -> 3 Mo + 4 YCl3   -641 ± 9 kcal/mol
3 ZrSe2 + 4 Ho -> 4 HoSe + Zr2Se + ZrSe   -207 ± 11 kcal/mol
FeF2 + TaF5: no products of lower energy found
TlI + AcI3: no products of lower energy found
US3 + 6 K -> U + 3 K2S   -129 ± 20 kcal/mol
EuCl2 + U: no products of lower energy found
Al2Te3 + WTe2: no products of lower energy found
UF6 + 6 Li -> U + 6 LiF   -355 ± 6 kcal/mol
ZnBr2 + WBr6: no products of lower energy found

---

TmI3 + Bi: no products of lower energy found

PdTe2 + BeTe: no products of lower energy found

MoO3 + Ag: no products of lower energy found

CaBr2 + Ru: no products of lower energy found

---

2 TmI3 + Mg → MgI2 + 2 TmI2   -37 ± 4 kcal/mol
3 SnCl2 + 3 CCl4 → C + 2 CCl3 + 3 SnCl4   -104 ± 11 kcal/mol
TcBr4 + NdBr3: no products of lower energy found
PrCl3 + Ru: no products of lower energy found
SbI3 + ErI3: no products of lower energy found
MgSe + HgSe: no products of lower energy found
PuF4 + YF3: no products of lower energy found
InBr3 + SbBr3: no products of lower energy found